Sr2Cu2Y4Fe2O13 polymorphs (calculated, ±4 kcal/mol)

a) C2/c, 290.0 Å³ per formula unit, energy above the lowest 0.0 kcal/mol; a = 22.713 Å, b = 5.394 Å, c = 10.677 Å, β = 117.5 °
   Sr: 10 O at 2.65–2.88 Å
   Y: 7 O at 2.24–2.44 Å
   Fe: 5 O at 1.84–1.99 Å
   Cu: 5 O at 1.96–2.15 Å
   O: 0 to 1 Fe at 1.84–1.99 Å, 0 to 1 Cu at 1.96–2.15 Å, 0 to 4 Y at 2.24–2.44 Å, 0 to 4 Sr at 2.65–2.88 Å
b) C2/c, 290.5 Å³ per formula unit, energy above the lowest 0.3 kcal/mol; a = 20.869 Å, b = 10.680 Å, c = 5.390 Å, β = 104.7 °
   Sr: 10 O at 2.65–2.96 Å
   Y: 7 O at 2.24–2.44 Å
   Fe: 5 O at 1.83–2.03 Å
   Cu: 5 O at 1.96–2.16 Å
   O: 0 to 2 Fe at 1.83–2.03 Å, 0 to 4 Y at 2.24–2.44 Å, 0 to 4 Sr at 2.65–2.96 Å, 0 to 2 Cu at 1.96–2.16 Å